# Relaxed crystal structures (calculated, from a machine-learned potential, ±1.2 kcal/mol per atom)

NaMgP3O9
Space group Pa-3 (No. 205), 224 atoms in the conventional cell
Cell: a = 14.114 Å
Na ×4 at 0.5000 0.5000 0.0000
Na ×4 at 0.0000 0.0000 0.5000
Na ×8 at 0.7531 0.2469 0.7469
Mg ×8 at 0.8741 0.1259 0.6259
Mg ×8 at 0.6286 0.3714 0.8714
P ×24 at 0.5248 0.0146 0.7431
P ×24 at 0.5146 0.2189 0.7280
O ×24 at 0.8707 0.4840 0.7729
O ×24 at 0.9718 0.0275 0.6672
O ×24 at 0.5122 0.4507 0.8314
O ×24 at 0.9172 0.2163 0.7322
O ×24 at 0.5918 0.2584 0.7866
O ×24 at 0.5432 0.1147 0.6933
Volume 175.7 Å³ per formula unit, formation energy −864 kcal/mol
Same arrangement of atoms: NaZnP3O9

---

CrSbP2O8
Space group P2_1/m (No. 11), 24 atoms in the conventional cell
Cell: a = 4.794 Å, b = 5.731 Å, c = 10.949 Å, β = 100.51 °
Cr ×2 at 0.9465 0.2500 0.1960
Sb ×2 at 0.4858 0.7500 0.2685
P ×2 at 0.8790 0.7500 0.0684
P ×2 at 0.4310 0.2500 0.3746
O ×2 at 0.1844 0.2500 0.0719
O ×2 at 0.2029 0.7500 0.1111
O ×4 at 0.7495 0.5352 0.1236
O ×4 at 0.2382 0.4563 0.3068
O ×2 at 0.7103 0.2500 0.3283
O ×2 at 0.5510 0.7500 0.4897
Volume 147.9 Å³ per formula unit, formation energy −613 kcal/mol

---

Cd6V2Se5O21
Space group P2_1/c (No. 14), 136 atoms in the conventional cell
Cell: a = 15.216 Å, b = 5.407 Å, c = 23.672 Å, β = 93.87 °
V ×4 at 0.2100 0.7601 0.3136
V ×4 at 0.0969 0.2773 0.2721
Cd ×4 at 0.7722 0.7101 0.4134
Cd ×4 at 0.6250 0.1799 0.3559
Cd ×4 at 0.4592 0.7932 0.7969
Cd ×4 at 0.0883 0.7684 0.5272
Cd ×4 at 0.0096 0.7854 0.8763
Cd ×4 at 0.4687 0.2436 0.0436
Se ×4 at 0.4247 0.2213 0.3890
Se ×4 at 0.3171 0.7920 0.4996
Se ×4 at 0.1208 0.2167 0.4433
Se ×4 at 0.6628 0.8202 0.7770
Se ×4 at 0.1394 0.7561 0.1597
O ×4 at 0.1060 0.5265 0.6076
O ×4 at 0.5897 0.4424 0.2836
O ×4 at 0.5070 0.9719 0.1142
O ×4 at 0.9725 0.8015 0.2850
O ×4 at 0.5108 0.5210 0.1451
O ×4 at 0.7589 0.1195 0.9700
O ×4 at 0.8380 0.2567 0.6258
O ×4 at 0.1674 0.1177 0.5062
O ×4 at 0.5848 0.8843 0.2534
O ×4 at 0.4029 0.9071 0.9978
O ×4 at 0.9651 0.5091 0.0580
O ×4 at 0.1326 0.9958 0.6175
O ×4 at 0.3501 0.9861 0.5557
O ×4 at 0.3179 0.7930 0.3252
O ×4 at 0.0621 0.0301 0.9597
O ×4 at 0.1606 0.4967 0.7721
O ×4 at 0.0473 0.3191 0.3312
O ×4 at 0.1846 0.0011 0.7696
O ×4 at 0.2464 0.6669 0.6636
O ×4 at 0.4437 0.4027 0.9539
O ×4 at 0.6709 0.7833 0.3451
Volume 485.8 Å³ per formula unit, formation energy −1151 kcal/mol

---

LiSrB9O15
Space group R3c (No. 161), 156 atoms in the conventional cell
Cell: a = 10.546 Å, c = 17.530 Å
Sr ×6 at 0.6667 0.3333 0.8346
Li ×6 at 0.6667 0.3333 0.1060
B ×18 at 0.3947 0.9343 0.8327
B ×18 at 0.9971 0.5588 0.7265
B ×18 at 0.2704 0.2082 0.7871
O ×18 at 0.4319 0.8909 0.7681
O ×18 at 0.6552 0.5835 0.8398
O ×18 at 0.9007 0.7788 0.8494
O ×18 at 0.4082 0.3221 0.7811
O ×18 at 0.8372 0.5050 0.0607
Volume 281.4 Å³ per formula unit, formation energy −1689 kcal/mol

---

Li3CoFe2O6
Space group C2/m (No. 12), 24 atoms in the conventional cell
Cell: a = 4.994 Å, b = 8.656 Å, c = 5.047 Å, β = 109.05 °
Li ×4 at 0.5000 0.1578 0.5000
Li ×2 at 0.0000 0.0000 0.5000
Fe ×4 at 0.5000 0.3327 0.0000
Co ×2 at 0.5000 0.0000 0.0000
O ×4 at 0.7467 0.0000 0.7740
O ×8 at 0.2642 0.8396 0.7719
Volume 103.1 Å³ per formula unit, formation energy −520 kcal/mol

---

KZnH5P2O9
Space group Pna2_1 (No. 33), 72 atoms in the conventional cell
Cell: a = 15.395 Å, b = 6.451 Å, c = 7.750 Å
K ×4 at 0.9645 0.1172 0.2455
Zn ×4 at 0.6943 0.4411 0.2512
P ×4 at 0.8631 0.6459 0.4357
P ×4 at 0.3632 0.8682 0.0574
H ×4 at 0.7296 0.6059 0.6492
H ×4 at 0.2293 0.8893 0.8569
H ×4 at 0.8960 0.2783 0.6553
H ×4 at 0.3986 0.2205 0.8564
H ×4 at 0.9873 0.4962 0.4942
O ×4 at 0.8866 0.8205 0.5540
O ×4 at 0.3848 0.6906 0.9383
O ×4 at 0.7152 0.6876 0.7514
O ×4 at 0.7711 0.5721 0.4406
O ×4 at 0.2682 0.9251 0.0614
O ×4 at 0.8872 0.7255 0.2472
O ×4 at 0.8965 0.1879 0.7555
O ×4 at 0.9239 0.4540 0.4690
O ×4 at 0.4224 0.0541 0.0313
Volume 192.4 Å³ per formula unit, formation energy −797 kcal/mol